Crystal structures (computed, ±0.03 eV per atom)

Pr2SO6
Space group C2/c (No. 15), 36 atoms in the conventional cell
Cell: a = 14.018 Å, b = 4.212 Å, c = 8.202 Å, β = 107.22 °
Pr ×8 at 0.8324 0.4930 0.4164
S ×4 at 0.0000 0.0534 0.2500
O ×8 at 0.7461 0.4851 0.1231
O ×8 at 0.5008 0.7603 0.3963
O ×8 at 0.9094 0.8578 0.2055
Volume 115.6 Å³ per formula unit, formation energy -27.11 eV per formula unit

---

Pr10S14O
Space group I4_1/acd (No. 142), 200 atoms in the conventional cell, origin choice 2
Cell: a = 14.985 Å, c = 19.868 Å
Pr ×16 at 0.3653 0.8847 0.6250
Pr ×32 at 0.9938 0.1174 0.8082
Pr ×32 at 0.2774 0.3786 0.7969
S ×32 at 0.3678 0.2739 0.2528
S ×16 at 0.2500 0.3969 0.5000
S ×32 at 0.4614 0.4288 0.8282
S ×32 at 0.1780 0.9069 0.6567
O ×8 at 0.0000 0.7500 0.6250
Volume 557.6 Å³ per formula unit, formation energy -63.46 eV per formula unit

---

PrSO
Space group Cmce (No. 64), 24 atoms in the conventional cell
Cell: a = 12.845 Å, b = 5.821 Å, c = 5.816 Å
Pr ×8 at 0.6607 0.0000 0.5000
S ×8 at 0.0000 0.8727 0.3725
O ×8 at 0.7500 0.7435 0.2500
Volume 54.4 Å³ per formula unit, formation energy -8.71 eV per formula unit

---

Pr4Si2S3O7
Space group I4_1/amd (No. 141), 128 atoms in the conventional cell, origin choice 2
Cell: a = 11.918 Å, c = 14.096 Å
Pr ×16 at 0.1712 0.9212 0.1250
Pr ×16 at 0.2634 0.7500 0.9073
Si ×16 at 0.1240 0.2500 0.6524
S ×4 at 0.0000 0.2500 0.8750
S ×4 at 0.5000 0.2500 0.1250
S ×16 at 0.3511 0.5000 0.0000
O ×8 at 0.5000 0.7500 0.6464
O ×16 at 0.2730 0.7500 0.0754
O ×32 at 0.1403 0.6313 0.2932
Volume 250.3 Å³ per formula unit, formation energy -51.96 eV per formula unit

---

Pr6Ti2S7O6
Space group P2_1/m (No. 11), 42 atoms in the conventional cell
Cell: a = 11.914 Å, b = 3.883 Å, c = 16.367 Å, β = 97.65 °
Pr ×2 at 0.0932 0.2500 0.6179
Pr ×2 at 0.5641 0.7500 0.3922
Pr ×2 at 0.2195 0.7500 0.3746
Pr ×2 at 0.4754 0.2500 0.8760
Pr ×2 at 0.9762 0.7500 0.7914
Pr ×2 at 0.1777 0.7500 0.0270
Ti ×2 at 0.2786 0.7500 0.7342
Ti ×2 at 0.2967 0.2500 0.1860
S ×2 at 0.2964 0.7500 0.8745
S ×2 at 0.0534 0.2500 0.9193
S ×2 at 0.3842 0.2500 0.0368
S ×2 at 0.4973 0.7500 0.7447
S ×2 at 0.4011 0.2500 0.4323
S ×2 at 0.9209 0.7500 0.5598
S ×2 at 0.7336 0.2500 0.4301
O ×2 at 0.3191 0.7500 0.1692
O ×2 at 0.8729 0.2500 0.2905
O ×2 at 0.7049 0.7500 0.2842
O ×2 at 0.0487 0.7500 0.2856
O ×2 at 0.1652 0.2500 0.1130
O ×2 at 0.2268 0.2500 0.2766
Volume 375.2 Å³ per formula unit, formation energy -61.71 eV per formula unit

---

Pr3SbO7
Space group Cmcm (No. 63), 44 atoms in the conventional cell
Cell: a = 10.916 Å, b = 7.463 Å, c = 7.633 Å
Pr ×8 at 0.2720 0.7054 0.2500
Pr ×4 at 0.0000 0.5000 0.0000
Sb ×4 at 0.5000 0.5000 0.0000
O ×4 at 0.5000 0.5796 0.2500
O ×8 at 0.8695 0.4772 0.2500
O ×16 at 0.6258 0.3136 0.4650
Volume 155.5 Å³ per formula unit, formation energy -35.43 eV per formula unit

---

Pr3Sb5O12
Space group I-43m (No. 217), 80 atoms in the conventional cell
Cell: a = 10.973 Å
Pr ×12 at 0.0000 0.2500 0.5000
Sb ×8 at 0.7463 0.7463 0.7463
Sb ×12 at 0.2215 0.5000 0.5000
O ×24 at 0.3619 0.3619 0.1663
O ×24 at 0.5978 0.1102 0.4022
Volume 330.3 Å³ per formula unit, formation energy -48.54 eV per formula unit

---

PrSbO4
Space group P2/c (No. 13), 24 atoms in the conventional cell
Cell: a = 5.962 Å, b = 4.644 Å, c = 13.723 Å, β = 111.85 °
Pr ×4 at 0.3989 0.8368 0.3665
Sb ×4 at 0.9152 0.2316 0.4030
O ×4 at 0.2011 0.3561 0.3272
O ×4 at 0.4596 0.3394 0.4005
O ×4 at 0.7974 0.9907 0.0152
O ×4 at 0.2472 0.0890 0.6867
Volume 88.2 Å³ per formula unit, formation energy -12.59 eV per formula unit